## Solid-state reactions, energies at 0 K (calculated, machine-learned potential)

Na2Se + 2 KCl → 2 NaCl + K2Se   11 ± 5 kcal/mol
SrS + ZnBr2 → SrBr2 + ZnS   -27 ± 3 kcal/mol
3 LiI + LuCl3 → 3 LiCl + LuI3   -4 ± 1.7 kcal/mol

* * *

4 Na3N + 3 ZrI4 → 12 NaI + Zr3N4
Formation energies (kJ/mol): Na3N 78.94; ZrI4 -498.34; NaI -289.91; Zr3N4 -1136.96.
ΔE = 12×(-289.91) + 1×(-1136.96) − 4×(78.94) − 3×(-498.34) ≈ -3437 ± 100 kJ/mol

3 BaSe + Gd2Te3 → 3 BaTe + Gd2Se3
Formation energies (kJ/mol): BaSe -462.1; Gd2Te3 -790.6; BaTe -405.5; Gd2Se3 -1044.3.
ΔE = 3×(-405.5) + 1×(-1044.3) − 3×(-462.1) − 1×(-790.6) ≈ -84 ± 30 kJ/mol

3 CdI2 + 2 LaF3 → 3 CdF2 + 2 LaI3
Formation energies (kJ/mol): CdI2 -205.5; LaF3 -1724.6; CdF2 -705.4; LaI3 -673.3.
ΔE = 3×(-705.4) + 2×(-673.3) − 3×(-205.5) − 2×(-1724.6) ≈ 603 ± 12 kJ/mol

2 MgI2 + HfO2 → 2 MgO + HfI4
Formation energies (kJ/mol): MgI2 -367.46; HfO2 -1122.22; MgO -603.70; HfI4 -496.26.
ΔE = 2×(-603.70) + 1×(-496.26) − 2×(-367.46) − 1×(-1122.22) ≈ 153 ± 14 kJ/mol